Crystal structures (calculated, from a machine-learned potential, ±5 kJ/mol per atom)

### MgSi
Space group P-1 (No. 2), 12 atoms in the conventional cell
Cell: a = 5.095 Å, b = 5.427 Å, c = 8.613 Å, α = 79.40 °, β = 88.83 °, γ = 75.92 °
Mg ×2 at 0.9394 0.7201 0.8388; neighbours 6 Si at 2.71–2.86 Å, 6 Mg at 3.17–3.52 Å
Mg ×2 at 0.6678 0.9029 0.1802; neighbours 6 Si at 2.74–3.06 Å, 7 Mg at 3.17–3.52 Å
Mg ×2 at 0.1904 0.7203 0.4439; neighbours 7 Si at 2.70–2.92 Å, 6 Mg at 3.37–3.49 Å
Si ×2 at 0.6745 0.8145 0.5410; neighbours 2 Si at 2.35–2.38 Å, 6 Mg at 2.70–3.06 Å
Si ×2 at 0.7955 0.2352 0.8896; neighbours 1 Si at 2.38 Å, 7 Mg at 2.74–2.96 Å
Si ×2 at 0.4637 0.5945 0.7537; neighbours 2 Si at 2.38 Å, 6 Mg at 2.71–2.92 Å
Volume 37.8 Å³ per formula unit, formation energy 3 kJ/mol

---

### Mg5Si6
Space group Cm (No. 8), 44 atoms in the conventional cell
Cell: a = 26.387 Å, b = 3.736 Å, c = 8.790 Å, β = 109.28 °
Mg ×2 at 0.7459 0.0000 0.8775; neighbours 4 Si at 2.78–2.97 Å, 6 Mg at 3.14–3.27 Å
Mg ×2 at 0.0196 0.0000 0.4065; neighbours 5 Si at 2.65–3.10 Å, 6 Mg at 3.07–3.26 Å
Mg ×2 at 0.9224 0.5000 0.2774; neighbours 5 Si at 2.77–2.90 Å, 4 Mg at 3.07–3.11 Å
Mg ×2 at 0.0382 0.5000 0.7061; neighbours 7 Si at 2.75–2.92 Å, 4 Mg at 3.13–3.33 Å
Mg ×2 at 0.1446 0.0000 0.7251; neighbours 6 Si at 2.74–3.11 Å, 5 Mg at 3.16–3.33 Å
Mg ×2 at 0.8692 0.5000 0.5444; neighbours 8 Si at 2.80–3.13 Å, 2 Mg at 3.02–3.11 Å
Mg ×2 at 0.8916 0.5000 0.9042; neighbours 5 Si at 2.68–2.81 Å, 2 Mg at 3.02–3.11 Å
Mg ×2 at 0.0511 0.5000 0.1468; neighbours 9 Si at 2.89–3.10 Å, 2 Mg at 3.26 Å
Mg ×2 at 0.2387 0.0000 0.1745; neighbours 9 Si at 2.64–3.07 Å, 2 Mg at 3.27 Å
Mg ×2 at 0.7407 0.5000 0.5860; neighbours 7 Si at 2.76–3.00 Å, 3 Mg at 3.14–3.16 Å
Si ×2 at 0.7837 0.0000 0.4190; neighbours 3 Si at 2.36–2.41 Å, 6 Mg at 2.80–2.86 Å
Si ×2 at 0.1868 0.5000 0.3144; neighbours 4 Si at 2.41–2.52 Å, 4 Mg at 2.83–3.00 Å
Si ×2 at 0.0006 0.0000 0.8820; neighbours 3 Si at 2.37–2.46 Å, 4 Mg at 2.81–2.94 Å
Si ×2 at 0.9626 0.0000 0.0915; neighbours 1 Si at 2.37 Å, 7 Mg at 2.68–2.90 Å
Si ×2 at 0.8360 0.0000 0.2421; neighbours 3 Si at 2.40–2.41 Å, 6 Mg at 2.88–3.13 Å
Si ×2 at 0.1578 0.5000 0.0183; neighbours 3 Si at 2.41–2.46 Å, 5 Mg at 2.83–3.11 Å
Si ×2 at 0.1341 0.0000 0.3830; neighbours 4 Si at 2.49–2.52 Å, 5 Mg at 2.79–3.10 Å
Si ×2 at 0.9518 0.0000 0.5903; neighbours 1 Si at 2.46 Å, 5 Mg at 2.78–2.86 Å
Si ×2 at 0.8211 0.0000 0.7025; neighbours 1 Si at 2.36 Å, 7 Mg at 2.76–2.88 Å
Si ×2 at 0.0952 0.5000 0.4947; neighbours 2 Si at 2.49 Å, 6 Mg at 2.65–2.89 Å
Si ×2 at 0.0969 0.0000 0.9587; neighbours 3 Si at 2.41 Å, 5 Mg at 2.74–3.00 Å
Si ×2 at 0.8193 0.5000 0.0585; neighbours 2 Si at 2.41 Å, 5 Mg at 2.64–2.78 Å
Volume 204.5 Å³ per formula unit, formation energy 128 kJ/mol